# Relaxed crystal structures (calculated, ±0.05 eV/atom)

BaMo2H2Te2O12
Space group P2_12_12_1 (No. 19), 76 atoms in the conventional cell
Cell: a = 7.391 Å, b = 7.456 Å, c = 18.431 Å
Ba ×4 at 0.7543 0.8200 0.9468; neighbours 10 O at 2.71–3.16 Å
Te ×4 at 0.4996 0.3749 0.8985; neighbours 3 O at 1.82–1.97 Å
Te ×4 at 0.8506 0.5870 0.7572; neighbours 4 O at 1.84–2.30 Å
Mo ×4 at 0.0254 0.8406 0.5941; neighbours 6 O at 1.74–2.34 Å
Mo ×4 at 0.2808 0.5539 0.7432; neighbours 6 O at 1.70–2.21 Å
H ×4 at 0.3172 0.0029 0.4200; neighbours 1 O at 0.97 Å
H ×4 at 0.2783 0.1926 0.3898; neighbours 1 O at 0.97 Å
O ×4 at 0.2646 0.9546 0.6401; neighbours 2 Te at 1.97–2.30 Å, 1 Mo at 2.14 Å, 1 Ba at 3.16 Å
O ×4 at 0.4530 0.4981 0.3147; neighbours 1 Te at 1.91 Å, 2 Mo at 2.14–2.21 Å
O ×4 at 0.0596 0.6558 0.6955; neighbours 1 Te at 1.99 Å, 2 Mo at 2.01–2.34 Å
O ×4 at 0.9416 0.9016 0.0685; neighbours 1 Te at 1.82 Å, 2 Ba at 2.71–2.86 Å
O ×4 at 0.5875 0.0602 0.8341; neighbours 1 Mo at 1.73 Å, 1 Ba at 3.01 Å
O ×4 at 0.8062 0.7447 0.5943; neighbours 1 Mo at 1.77 Å
O ×4 at 0.0099 0.0142 0.5309; neighbours 1 Mo at 1.74 Å, 2 Ba at 2.78–2.90 Å
O ×4 at 0.1625 0.2587 0.2910; neighbours 1 Mo at 1.70 Å
O ×4 at 0.6663 0.1951 0.3035; neighbours 1 Te at 1.84 Å, 1 Mo at 2.21 Å, 1 Ba at 2.71 Å
O ×4 at 0.5984 0.8834 0.6974; neighbours 1 Mo at 1.90 Å, 1 Te at 1.91 Å
O ×4 at 0.3413 0.3198 0.0512; neighbours 1 Mo at 1.74 Å, 1 Ba at 2.76 Å
O ×4 at 0.3492 0.1287 0.4258; neighbours 2 H at 0.97 Å, 2 Ba at 2.85–2.98 Å
Volume 253.9 Å³ per formula unit, formation energy -1.811 eV/atom

---

BaH2N2O5
Space group P6_5 (No. 170), 60 atoms in the conventional cell
Cell: a = 7.034 Å, c = 17.632 Å
Ba ×6 at 0.8523 0.4220 0.1667; neighbours 10 O at 2.75–3.24 Å
H ×6 at 0.0290 0.8596 0.5483; neighbours 1 O at 0.98 Å
H ×6 at 0.1480 0.0470 0.6051; neighbours 1 O at 0.97 Å
N ×6 at 0.0300 0.7867 0.3120; neighbours 2 O at 1.25 Å
N ×6 at 0.1193 0.5526 0.4929; neighbours 2 O at 1.25 Å
O ×6 at 0.1067 0.6692 0.2903; neighbours 1 N at 1.25 Å, 2 Ba at 2.75–2.80 Å
O ×6 at 0.8609 0.7555 0.2773; neighbours 1 N at 1.26 Å, 2 Ba at 2.86–3.03 Å
O ×6 at 0.2939 0.7057 0.4652; neighbours 1 N at 1.26 Å, 2 Ba at 2.79–2.83 Å
O ×6 at 0.0109 0.3948 0.4491; neighbours 1 N at 1.25 Å, 2 Ba at 2.84–3.24 Å
O ×6 at 0.1556 0.9257 0.5823; neighbours 2 H at 0.97 Å, 2 Ba at 2.84–2.91 Å
Volume 125.9 Å³ per formula unit, formation energy -1.157 eV/atom